Relaxed crystal structure (calculated, ±3 kJ/mol per atom)

Na3InNb3Si3P3O24
Space group P1 (No. 1), 111 atoms in the conventional cell
Cell: a = 8.773 Å, b = 8.804 Å, c = 22.093 Å, α = 90.03 °, β = 90.20 °, γ = 119.88 °
Na: neighbours 6 to 8 O at 2.25–2.91 Å
Nb: neighbours 6 O at 1.86–2.15 Å
In: neighbours 6 O at 2.02–2.22 Å
Si: neighbours 4 O at 1.56–1.68 Å
P: neighbours 4 O at 1.49–1.57 Å
O: neighbours 0 to 1 P at 1.49–1.57 Å, 0 to 1 In at 2.02–2.22 Å, 0 to 3 Na at 2.25–2.91 Å, 0 to 1 Si at 1.56–1.68 Å, 0 to 1 Nb at 1.86–2.15 Å
Volume 493.2 Å³ per formula unit, formation energy -9728 kJ/mol

---

Relaxed crystal structures (±1.2 kcal/mol per atom)

### Na3MnP8O23
Space group P4_12_12 (No. 92), 140 atoms in the conventional cell
Cell: a = 11.786 Å, c = 11.987 Å
Na ×4 at 0.7928 0.7928 0.0000; neighbours 6 O at 2.36–2.50 Å
Na ×8 at 0.8741 0.5405 0.1703; neighbours 6 O at 2.33–2.55 Å
Mn ×4 at 0.1245 0.8755 0.2500; neighbours 6 O at 1.92–2.09 Å
P ×8 at 0.7690 0.5177 0.8972; neighbours 4 O at 1.46–1.56 Å
P ×8 at 0.0681 0.8946 0.9789; neighbours 4 O at 1.47–1.62 Å
P ×8 at 0.8594 0.8168 0.2699; neighbours 4 O at 1.47–1.61 Å
P ×8 at 0.1104 0.3547 0.9458; neighbours 4 O at 1.47–1.61 Å
O ×8 at 0.1384 0.8636 0.0762; neighbours 1 P at 1.48 Å, 1 Mn at 2.09 Å
O ×8 at 0.9624 0.8874 0.2490; neighbours 1 P at 1.49 Å, 1 Mn at 1.92 Å
O ×8 at 0.2130 0.3809 0.0144; neighbours 1 P at 1.49 Å, 1 Mn at 1.92 Å
O ×4 at 0.0180 0.0180 0.0000; neighbours 2 P at 1.59 Å
O ×8 at 0.8712 0.7665 0.3922; neighbours 2 P at 1.58 Å
O ×8 at 0.1528 0.9253 0.8764; neighbours 2 P at 1.55–1.62 Å
O ×8 at 0.7560 0.9027 0.2931; neighbours 2 P at 1.56–1.61 Å
O ×8 at 0.0104 0.3244 0.0322; neighbours 2 P at 1.56–1.61 Å
O ×8 at 0.9825 0.8149 0.9359; neighbours 1 P at 1.47 Å, 2 Na at 2.34–2.38 Å
O ×8 at 0.8238 0.7337 0.1860; neighbours 1 P at 1.47 Å, 2 Na at 2.36 Å
O ×8 at 0.0680 0.4384 0.8655; neighbours 1 P at 1.47 Å, 2 Na at 2.33–2.45 Å
O ×8 at 0.8427 0.5896 0.9655; neighbours 1 P at 1.46 Å, 3 Na at 2.43–2.55 Å
Volume 416.2 Å³ per formula unit, formation energy -1968 kcal/mol

---

### CoMnO4
Space group Cmmm (No. 65), 12 atoms in the conventional cell
Cell: a = 6.115 Å, b = 6.120 Å, c = 2.849 Å
Mn ×2 at 0.0000 0.5000 0.0000; neighbours 6 O at 1.86–1.88 Å
Co ×2 at 0.5000 0.5000 0.5000; neighbours 6 O at 1.85 Å
O ×4 at 0.6924 0.5000 0.0000; neighbours 2 Co at 1.85 Å, 1 Mn at 1.88 Å
O ×4 at 0.5000 0.8033 0.5000; neighbours 1 Co at 1.86 Å, 2 Mn at 1.86 Å
Volume 53.3 Å³ per formula unit, formation energy -192 kcal/mol

---

### ScB2
Space group P6/mmm (No. 191), 3 atoms in the conventional cell
Cell: a = 3.138 Å, c = 3.501 Å
Sc ×1 at 0.0000 0.0000 0.0000; neighbours 12 B at 2.52 Å, 8 Sc at 3.14–3.50 Å
B ×2 at 0.6667 0.3333 0.5000; neighbours 3 B at 1.81 Å, 6 Sc at 2.52 Å
Volume 29.8 Å³ per formula unit, formation energy -62 kcal/mol

---

### LaYbCu2
Space group Fm-3m (No. 225), 16 atoms in the conventional cell
Cell: a = 7.134 Å
La ×4 at 0.0000 0.0000 0.0000; neighbours 8 Cu at 3.09 Å, 6 Yb at 3.57 Å, 12 La at 5.04 Å
Yb ×4 at 0.5000 0.0000 0.0000; neighbours 8 Cu at 3.09 Å, 6 La at 3.57 Å
Cu ×8 at 0.7500 0.7500 0.2500; neighbours 4 La at 3.09 Å, 4 Yb at 3.09 Å
Volume 90.8 Å³ per formula unit, formation energy -13 kcal/mol

---

### CeAgP2
Space group Cc (No. 9), 32 atoms in the conventional cell
Cell: a = 8.616 Å, b = 7.379 Å, c = 11.084 Å, β = 105.43 °
Ce ×4 at 0.3111 0.3443 0.8896; neighbours 8 P at 2.94–3.65 Å, 6 Ag at 3.34–4.21 Å, 5 Ce at 3.93–4.49 Å
Ce ×4 at 0.1228 0.1409 0.1869; neighbours 7 P at 2.89–3.11 Å, 5 Ag at 3.20–4.06 Å, 5 Ce at 3.93–4.49 Å
Ag ×4 at 0.2196 0.7652 0.0610; neighbours 4 P at 2.42–3.02 Å, 1 Ag at 2.79 Å, 6 Ce at 3.31–4.06 Å
Ag ×4 at 0.9355 0.7094 0.4135; neighbours 3 P at 2.48–2.60 Å, 1 Ag at 2.79 Å, 5 Ce at 3.20–4.21 Å
P ×4 at 0.3016 0.4589 0.1523; neighbours 1 P at 2.33 Å, 1 Ag at 2.50 Å, 4 Ce at 2.89–3.05 Å
P ×4 at 0.6237 0.5265 0.9297; neighbours 2 Ag at 2.42–2.51 Å, 4 Ce at 2.94–2.98 Å
P ×4 at 0.0264 0.5192 0.0970; neighbours 2 P at 2.19–2.33 Å, 2 Ag at 2.57–2.60 Å, 3 Ce at 3.01–3.65 Å
P ×4 at 0.9595 0.5412 0.7699; neighbours 1 P at 2.19 Å, 2 Ag at 2.48–3.02 Å, 4 Ce at 3.00–3.30 Å
Volume 84.9 Å³ per formula unit, formation energy -67 kcal/mol

---

### Li4Cr2WTeO12
Space group P1 (No. 1), 20 atoms in the conventional cell
Cell: a = 4.977 Å, b = 5.253 Å, c = 7.288 Å, α = 85.79 °, β = 89.86 °, γ = 89.16 °
Li ×1 at 0.9967 0.4286 0.7096; neighbours 6 O at 1.93–2.26 Å
Li ×1 at 0.5004 0.9194 0.2196; neighbours 6 O at 1.94–2.25 Å
Li ×1 at 0.9986 0.4426 0.2182; neighbours 6 O at 1.92–2.33 Å
Li ×1 at 0.5041 0.9196 0.7043; neighbours 6 O at 1.94–2.24 Å
Cr ×1 at 0.9953 0.9985 0.4829; neighbours 6 O at 1.73–2.08 Å
Cr ×1 at 0.4928 0.4803 0.0056; neighbours 6 O at 1.73–2.08 Å
Te ×1 at 0.4998 0.4961 0.5033; neighbours 6 O at 1.89–1.96 Å
W ×1 at 0.9903 0.9922 0.9821; neighbours 6 O at 1.79–2.12 Å
O ×1 at 0.7010 0.1960 0.5782; neighbours 1 Te at 1.90 Å, 2 Li at 1.94–2.19 Å, 1 Cr at 1.94 Å
O ×1 at 0.8841 0.0138 0.2572; neighbours 1 Cr at 1.73 Å, 2 Li at 2.00–2.33 Å, 1 W at 2.08 Å
O ×1 at 0.6825 0.8272 0.9489; neighbours 1 W at 1.80 Å, 2 Li at 2.02–2.25 Å, 1 Cr at 2.08 Å
O ×1 at 0.7971 0.6985 0.5743; neighbours 1 Te at 1.93 Å, 2 Li at 1.93–2.12 Å, 1 Cr at 1.95 Å
O ×1 at 0.1964 0.7111 0.0687; neighbours 1 W at 1.86 Å, 1 Cr at 1.97 Å, 2 Li at 1.99–2.22 Å
O ×1 at 0.6270 0.5234 0.2562; neighbours 1 Te at 1.90 Å, 2 Li at 1.92–2.16 Å, 1 Cr at 1.98 Å
O ×1 at 0.3694 0.5140 0.7515; neighbours 1 Te at 1.93 Å, 2 Li at 1.94–2.24 Å, 1 Cr at 1.95 Å
O ×1 at 0.8228 0.3260 0.9556; neighbours 1 Cr at 1.87 Å, 1 W at 1.93 Å, 2 Li at 2.03–2.24 Å
O ×1 at 0.1832 0.3272 0.4416; neighbours 1 Te at 1.89 Å, 2 Li at 1.93–2.26 Å, 1 Cr at 1.98 Å
O ×1 at 0.3195 0.2041 0.0686; neighbours 1 Cr at 1.73 Å, 2 Li at 2.00–2.33 Å, 1 W at 2.12 Å
O ×1 at 0.1227 0.0143 0.7534; neighbours 1 W at 1.79 Å, 2 Li at 1.99–2.26 Å, 1 Cr at 2.08 Å
O ×1 at 0.3161 0.8246 0.4492; neighbours 1 Cr at 1.85 Å, 2 Li at 1.94–2.18 Å, 1 Te at 1.96 Å
Volume 190.0 Å³ per formula unit, formation energy -925 kcal/mol